Crystal structures (computed, ±0.05 eV/atom)

### SrCaEuSbO6
Space group R3 (No. 146), 30 atoms in the conventional cell
Cell: a = 5.731 Å, c = 14.789 Å
Sr ×3 at 0.0000 0.0000 0.7299; neighbours 9 O at 2.48–3.36 Å
Ca ×3 at 0.0000 0.0000 0.9938; neighbours 6 O at 2.26–2.35 Å
Eu ×3 at 0.3333 0.6667 0.8817; neighbours 6 O at 2.29–2.43 Å
Sb ×3 at 0.6667 0.3333 0.8363; neighbours 6 O at 1.97–2.01 Å
O ×9 at 0.9264 0.2996 0.9186; neighbours 1 Sb at 2.01 Å, 1 Ca at 2.26 Å, 1 Eu at 2.29 Å, 1 Sr at 2.67 Å
O ×9 at 0.4244 0.4188 0.7672; neighbours 1 Sb at 1.97 Å, 1 Ca at 2.35 Å, 1 Eu at 2.43 Å, 2 Sr at 2.48–3.36 Å
Volume 140.3 Å³ per formula unit, formation energy -2.868 eV/atom
Same arrangement of atoms: NaMgPrNbO6

---

### Mo3WTe2Se6
Space group P3m1 (No. 156), 12 atoms in the conventional cell
Cell: a = 3.335 Å, c = 35.110 Å
Te ×1 at 0.6667 0.3333 0.7104; neighbours 3 W at 2.69 Å
Te ×1 at 0.6667 0.3333 0.6034; neighbours 3 W at 2.69 Å
Mo ×1 at 0.6667 0.3333 0.0999; neighbours 6 Se at 2.53 Å
Mo ×1 at 0.6667 0.3333 0.4640; neighbours 6 Se at 2.53 Å
Mo ×1 at 0.0000 0.0000 0.2820; neighbours 6 Se at 2.53 Å
W ×1 at 0.0000 0.0000 0.6570; neighbours 6 Te at 2.69 Å, 6 W at 3.33 Å
Se ×1 at 0.6667 0.3333 0.3289; neighbours 3 Mo at 2.53 Å
Se ×1 at 0.0000 0.0000 0.0531; neighbours 3 Mo at 2.53 Å
Se ×1 at 0.0000 0.0000 0.4171; neighbours 3 Mo at 2.53 Å
Se ×1 at 0.0000 0.0000 0.1468; neighbours 3 Mo at 2.53 Å
Se ×1 at 0.0000 0.0000 0.5109; neighbours 3 Mo at 2.53 Å
Se ×1 at 0.6667 0.3333 0.2351; neighbours 3 Mo at 2.53 Å
Volume 338.1 Å³ per formula unit, formation energy -0.560 eV/atom

---

### Li3Mn2HP4O14
Space group P-1 (No. 2), 48 atoms in the conventional cell
Cell: a = 5.190 Å, b = 8.494 Å, c = 12.474 Å, α = 81.30 °, β = 87.99 °, γ = 89.04 °
Li ×1 at 0.5000 0.0000 0.0000; neighbours 6 O at 2.02–2.25 Å
Li ×1 at 0.0000 0.5000 0.0000; neighbours 6 O at 2.04–2.32 Å
Li ×2 at 0.0369 0.2513 0.5666; neighbours 4 O at 1.93–2.04 Å
Li ×2 at 0.5379 0.7540 0.5680; neighbours 4 O at 1.92–2.06 Å
Mn ×2 at 0.9775 0.4510 0.2674; neighbours 6 O at 2.10–2.48 Å
Mn ×2 at 0.5273 0.0428 0.7394; neighbours 6 O at 2.08–2.60 Å
P ×2 at 0.4980 0.6043 0.1291; neighbours 4 O at 1.49–1.64 Å
P ×2 at 0.9939 0.1115 0.1219; neighbours 4 O at 1.50–1.66 Å
P ×2 at 0.4605 0.6076 0.3570; neighbours 4 O at 1.51–1.63 Å
P ×2 at 0.9592 0.1067 0.3535; neighbours 4 O at 1.51–1.62 Å
H ×2 at 0.2771 0.7448 0.0051; neighbours 1 O at 1.07 Å
O ×2 at 0.7545 0.5220 0.1284; neighbours 1 P at 1.49 Å, 1 Li at 2.04 Å, 1 Mn at 2.12 Å
O ×2 at 0.2462 0.0211 0.1235; neighbours 1 P at 1.51 Å, 1 Li at 2.02 Å, 1 Mn at 2.11 Å
O ×2 at 0.6105 0.4527 0.3607; neighbours 1 P at 1.51 Å, 1 Li at 2.00 Å, 1 Mn at 2.20 Å
O ×2 at 0.1115 0.9523 0.3592; neighbours 1 P at 1.51 Å, 1 Li at 1.99 Å, 1 Mn at 2.20 Å
O ×2 at 0.5748 0.7291 0.4177; neighbours 1 P at 1.51 Å, 2 Li at 1.92–2.04 Å, 1 Mn at 2.60 Å
O ×2 at 0.0705 0.2294 0.4150; neighbours 1 P at 1.52 Å, 2 Li at 1.93–2.06 Å, 1 Mn at 2.48 Å
O ×2 at 0.4977 0.7010 0.2332; neighbours 2 P at 1.63 Å, 1 Mn at 2.25 Å
O ×2 at 0.9990 0.2003 0.2312; neighbours 2 P at 1.62–1.66 Å, 1 Mn at 2.24 Å
O ×2 at 0.4693 0.7383 0.0332; neighbours 1 H at 1.07 Å, 1 P at 1.53 Å, 1 Li at 2.21 Å
O ×2 at 0.9679 0.2474 0.0310; neighbours 1 P at 1.50 Å, 1 Li at 2.13 Å
O ×2 at 0.3294 0.9165 0.6285; neighbours 1 P at 1.52 Å, 1 Li at 1.96 Å, 1 Mn at 2.17 Å
O ×2 at 0.8279 0.4152 0.6252; neighbours 1 P at 1.52 Å, 1 Li at 1.96 Å, 1 Mn at 2.17 Å
O ×2 at 0.2676 0.4985 0.1458; neighbours 1 P at 1.50 Å, 1 Mn at 2.10 Å, 1 Li at 2.32 Å
O ×2 at 0.7609 0.0054 0.1400; neighbours 1 P at 1.51 Å, 1 Mn at 2.08 Å, 1 Li at 2.25 Å
Volume 271.6 Å³ per formula unit, formation energy -2.450 eV/atom

---

### Ce4Ga5Br2
Space group Cmmm (No. 65), 44 atoms in the conventional cell
Cell: a = 15.705 Å, b = 16.701 Å, c = 4.218 Å
Ce ×8 at 0.8577 0.6825 0.5000; neighbours 6 Ga at 3.05–3.39 Å, 3 Br at 3.06 Å
Ce ×4 at 0.2317 0.0000 0.0000; neighbours 8 Ga at 3.04–3.35 Å, 2 Br at 3.12 Å
Ce ×4 at 0.0000 0.1324 0.0000; neighbours 10 Ga at 3.14–3.52 Å, 1 Br at 3.24 Å
Ga ×4 at 0.0792 0.0000 0.5000; neighbours 3 Ga at 2.49 Å, 6 Ce at 3.19–3.30 Å
Ga ×8 at 0.2177 0.1818 0.0000; neighbours 3 Ga at 2.49 Å, 6 Ce at 3.04–3.52 Å
Ga ×8 at 0.1479 0.1348 0.5000; neighbours 3 Ga at 2.50 Å, 6 Ce at 3.05–3.39 Å
Br ×4 at 0.6222 0.0000 0.5000; neighbours 4 Ce at 3.06–3.12 Å
Br ×4 at 0.0000 0.6736 0.0000; neighbours 5 Ce at 3.08–3.24 Å
Volume 276.6 Å³ per formula unit, formation energy -1.149 eV/atom

---

### Ba2LaUO6
Space group Fm-3m (No. 225), 40 atoms in the conventional cell
Cell: a = 8.953 Å
Ba ×8 at 0.7500 0.2500 0.2500; neighbours 12 O at 3.17 Å
La ×4 at 0.0000 0.0000 0.0000; neighbours 6 O at 2.34 Å
U ×4 at 0.0000 0.5000 0.0000; neighbours 6 O at 2.13 Å
O ×24 at 0.2381 0.5000 0.0000; neighbours 1 U at 2.13 Å, 1 La at 2.34 Å, 4 Ba at 3.17 Å
Volume 179.4 Å³ per formula unit, formation energy -3.456 eV/atom
Same arrangement of atoms: Rb2TlCuBr6, Rb2NaInF6, Cs2LiScCl6, Sr2EuSbO6

---

### Na2Ta2P6O21
Space group P6_3/m (No. 176), 62 atoms in the conventional cell
Cell: a = 9.011 Å, c = 12.592 Å
Na ×2 at 0.0000 0.0000 0.5000; neighbours 6 O at 2.36 Å
Na ×2 at 0.0000 0.0000 0.7500; neighbours 6 O at 2.33 Å
Ta ×4 at 0.6667 0.3333 0.5265; neighbours 6 O at 1.95 Å
P ×12 at 0.3373 0.9768 0.6347; neighbours 4 O at 1.46–1.59 Å
O ×6 at 0.3797 0.9353 0.7500; neighbours 2 P at 1.59 Å
O ×12 at 0.4815 0.1630 0.6139; neighbours 1 P at 1.55 Å, 1 Ta at 1.95 Å
O ×12 at 0.3721 0.8587 0.5646; neighbours 1 P at 1.53 Å, 1 Ta at 1.96 Å
O ×12 at 0.1644 0.9519 0.6263; neighbours 1 P at 1.46 Å, 2 Na at 2.33–2.36 Å
Volume 442.8 Å³ per formula unit, formation energy -2.644 eV/atom
Same arrangement of atoms: Na2Nb2P6O21

---

### Mn12O7F17
Space group P1 (No. 1), 36 atoms in the conventional cell
Cell: a = 4.712 Å, b = 5.618 Å, c = 15.515 Å, α = 88.75 °, β = 88.29 °, γ = 86.28 °
Mn ×1 at 0.9785 0.1467 0.4175; neighbours 2 O at 1.90 Å, 4 F at 1.97–2.16 Å
Mn ×1 at 0.0215 0.8324 0.2359; neighbours 5 F at 2.04–2.23 Å, 1 O at 2.06 Å
Mn ×1 at 0.0290 0.1725 0.0729; neighbours 3 O at 1.83–2.00 Å, 3 F at 1.98–2.22 Å
Mn ×1 at 0.0773 0.2111 0.7519; neighbours 2 O at 2.00–2.56 Å, 4 F at 2.02–2.11 Å
Mn ×1 at 0.0254 0.7916 0.5814; neighbours 2 O at 2.09 Å, 4 F at 2.11–2.32 Å
Mn ×1 at 0.0079 0.8630 0.9135; neighbours 5 F at 2.00–2.15 Å, 1 O at 2.19 Å
Mn ×1 at 0.4779 0.3303 0.5880; neighbours 1 O at 1.81 Å, 5 F at 1.93–2.11 Å
Mn ×1 at 0.5076 0.3499 0.9270; neighbours 3 O at 1.88–1.92 Å, 3 F at 2.07–2.16 Å
Mn ×1 at 0.5207 0.3261 0.2584; neighbours 5 F at 2.03–2.18 Å, 1 O at 2.11 Å
Mn ×1 at 0.5008 0.6680 0.0827; neighbours 2 O at 1.85–1.96 Å, 4 F at 1.96–2.09 Å
Mn ×1 at 0.4881 0.6570 0.4165; neighbours 2 O at 1.90 Å, 4 F at 1.95–2.25 Å
Mn ×1 at 0.5004 0.6205 0.7535; neighbours 2 O at 1.81–1.99 Å, 4 F at 1.90–2.20 Å
O ×1 at 0.2266 0.1518 0.9698; neighbours 3 Mn at 1.83–2.19 Å
O ×1 at 0.2562 0.9107 0.1260; neighbours 3 Mn at 1.85–2.06 Å
O ×1 at 0.2093 0.8843 0.4618; neighbours 3 Mn at 1.90–2.09 Å
O ×1 at 0.2690 0.5407 0.6543; neighbours 4 Mn at 1.81–2.56 Å
O ×1 at 0.3078 0.4169 0.8222; neighbours 3 Mn at 1.81–2.00 Å
O ×1 at 0.7183 0.3989 0.0284; neighbours 3 Mn at 1.92–2.00 Å
O ×1 at 0.7194 0.3910 0.3748; neighbours 3 Mn at 1.90–2.11 Å
F ×1 at 0.1943 0.1240 0.3068; neighbours 3 Mn at 1.97–2.21 Å
F ×1 at 0.2425 0.0679 0.6354; neighbours 3 Mn at 2.01–2.11 Å
F ×1 at 0.2602 0.8981 0.8019; neighbours 3 Mn at 2.01–2.08 Å
F ×1 at 0.2564 0.4210 0.1480; neighbours 3 Mn at 2.09–2.19 Å
F ×1 at 0.2651 0.6142 0.3151; neighbours 3 Mn at 1.95–2.14 Å
F ×1 at 0.2305 0.3846 0.4861; neighbours 3 Mn at 2.00–2.25 Å
F ×1 at 0.2753 0.6424 0.9798; neighbours 3 Mn at 1.96–2.08 Å
F ×1 at 0.7093 0.6262 0.1936; neighbours 3 Mn at 2.01–2.17 Å
F ×1 at 0.6803 0.6162 0.5277; neighbours 3 Mn at 1.97–2.15 Å
F ×1 at 0.7394 0.6157 0.8577; neighbours 3 Mn at 2.00–2.16 Å
F ×1 at 0.7372 0.3322 0.6835; neighbours 3 Mn at 1.95–2.20 Å
F ×1 at 0.7951 0.1329 0.1799; neighbours 3 Mn at 1.98–2.12 Å
F ×1 at 0.7457 0.1129 0.5282; neighbours 3 Mn at 1.93–2.32 Å
F ×1 at 0.7388 0.9005 0.3518; neighbours 3 Mn at 2.09–2.23 Å
F ×1 at 0.7598 0.8951 0.0252; neighbours 3 Mn at 2.00–2.22 Å
F ×1 at 0.7783 0.1328 0.8508; neighbours 3 Mn at 2.05–2.11 Å
F ×1 at 0.7497 0.8199 0.6916; neighbours 2 Mn at 1.90–2.12 Å
Volume 409.6 Å³ per formula unit, formation energy -2.552 eV/atom

---

### TiRe
Space group Pm-3m (No. 221), 2 atoms in the conventional cell
Cell: a = 3.102 Å
Ti ×1 at 0.0000 0.0000 0.0000; neighbours 8 Re at 2.69 Å, 6 Ti at 3.10 Å
Re ×1 at 0.5000 0.5000 0.5000; neighbours 8 Ti at 2.69 Å, 6 Re at 3.10 Å
Volume 29.8 Å³ per formula unit, formation energy -0.311 eV/atom
Same arrangement of atoms: YbPd, RhAl, LuRh, MgCr